# Crystal structures (calculated, machine-learned potential, ±0.03 eV/atom)

### TaVO5
Space group Pna2_1 (No. 33), 28 atoms in the conventional cell
Cell: a = 11.891 Å, b = 6.921 Å, c = 5.501 Å
Ta ×4 at 0.9402 0.1535 0.2472; neighbours 6 O at 1.88–2.06 Å
V ×4 at 0.6534 0.9699 0.2572; neighbours 4 O at 1.68–1.74 Å
O ×4 at 0.5762 0.1773 0.2428; neighbours 1 V at 1.71 Å, 1 Ta at 2.00 Å
O ×4 at 0.7958 0.0266 0.2375; neighbours 1 V at 1.74 Å, 1 Ta at 1.93 Å
O ×4 at 0.4932 0.4773 0.9638; neighbours 2 Ta at 1.88–1.91 Å
O ×4 at 0.3706 0.1373 0.0261; neighbours 1 V at 1.68 Å, 1 Ta at 2.06 Å
O ×4 at 0.1158 0.6799 0.0266; neighbours 1 V at 1.70 Å, 1 Ta at 2.03 Å
Volume 113.2 Å³ per formula unit, formation energy -2.690 eV/atom

### FeP2O7
Space group Cc (No. 9), 40 atoms in the conventional cell
Cell: a = 6.909 Å, b = 8.089 Å, c = 9.542 Å, β = 108.26 °
Fe ×4 at 0.9437 0.6798 0.5208; neighbours 5 O at 1.87–2.00 Å
P ×4 at 0.7034 0.4972 0.2121; neighbours 4 O at 1.50–1.60 Å
P ×4 at 0.3086 0.4701 0.2768; neighbours 4 O at 1.49–1.58 Å
O ×4 at 0.1287 0.8544 0.6154; neighbours 1 P at 1.50 Å, 1 Fe at 1.93 Å
O ×4 at 0.8681 0.4630 0.8545; neighbours 1 P at 1.51 Å, 1 Fe at 1.90 Å
O ×4 at 0.0178 0.0807 0.7554; neighbours 2 P at 1.58–1.60 Å
O ×4 at 0.1496 0.5191 0.6297; neighbours 1 P at 1.49 Å, 1 Fe at 1.97 Å
O ×4 at 0.3336 0.3638 0.8644; neighbours 1 P at 1.56 Å
O ×4 at 0.7669 0.6443 0.6318; neighbours 1 P at 1.52 Å, 1 Fe at 1.87 Å
O ×4 at 0.2756 0.6456 0.8905; neighbours 1 P at 1.50 Å, 1 Fe at 2.00 Å
Volume 126.6 Å³ per formula unit, formation energy -1.987 eV/atom

### Mn3BPO10
Space group Pnma (No. 62), 60 atoms in the conventional cell
Cell: a = 15.466 Å, b = 5.765 Å, c = 6.958 Å
Mn ×4 at 0.4624 0.2500 0.3244; neighbours 5 O at 1.77–2.08 Å
Mn ×8 at 0.6475 0.4957 0.0508; neighbours 6 O at 1.75–2.09 Å
B ×4 at 0.2929 0.2500 0.5935; neighbours 4 O at 1.44–1.49 Å
P ×4 at 0.5166 0.2500 0.7513; neighbours 4 O at 1.52–1.56 Å
O ×4 at 0.3969 0.2500 0.1012; neighbours 3 Mn at 1.85–1.93 Å
O ×4 at 0.6651 0.2500 0.2034; neighbours 2 Mn at 1.79 Å
O ×4 at 0.3692 0.2500 0.4729; neighbours 1 B at 1.45 Å, 1 Mn at 1.77 Å
O ×4 at 0.3162 0.2500 0.8010; neighbours 1 B at 1.49 Å, 2 Mn at 1.88 Å
O ×8 at 0.2476 0.0339 0.5639; neighbours 1 B at 1.44 Å, 1 Mn at 1.75 Å
O ×8 at 0.4685 0.0235 0.7972; neighbours 1 P at 1.54 Å, 2 Mn at 2.08 Å
O ×4 at 0.5985 0.2500 0.8832; neighbours 1 P at 1.56 Å, 2 Mn at 1.99 Å
O ×4 at 0.5427 0.2500 0.5409; neighbours 1 P at 1.52 Å, 1 Mn at 1.95 Å
Volume 155.1 Å³ per formula unit, formation energy -1.902 eV/atom

### ZnMo2P2O10
Space group C2 (No. 5), 60 atoms in the conventional cell
Cell: a = 12.056 Å, b = 7.474 Å, c = 9.774 Å, β = 127.68 °
Zn ×2 at 0.5000 0.1169 0.0000; neighbours 4 O at 1.97–2.10 Å
Zn ×2 at 0.0000 0.3859 0.5000; neighbours 4 O at 1.95–2.12 Å
Mo ×4 at 0.2368 0.1198 0.2367; neighbours 6 O at 1.81–2.21 Å
Mo ×4 at 0.5000 0.3637 0.2610; neighbours 6 O at 1.95–2.18 Å
P ×4 at 0.1984 0.2314 0.8976; neighbours 4 O at 1.51–1.56 Å
P ×4 at 0.7966 0.4871 0.6020; neighbours 4 O at 1.51–1.56 Å
O ×4 at 0.3478 0.8906 0.2279; neighbours 1 P at 1.55 Å, 1 Zn at 2.12 Å, 1 Mo at 2.21 Å
O ×4 at 0.0944 0.7240 0.6673; neighbours 2 Mo at 1.82–1.96 Å
O ×4 at 0.1584 0.4838 0.5176; neighbours 1 P at 1.56 Å, 1 Zn at 1.95 Å, 1 Mo at 2.16 Å
O ×4 at 0.8773 0.6432 0.7308; neighbours 1 P at 1.55 Å, 1 Zn at 2.10 Å, 1 Mo at 2.18 Å
O ×4 at 0.3587 0.5602 0.2048; neighbours 1 P at 1.51 Å, 1 Mo at 2.05 Å
O ×4 at 0.8467 0.2580 0.9873; neighbours 1 P at 1.53 Å, 1 Mo at 2.04 Å
O ×4 at 0.4128 0.4846 0.8283; neighbours 2 Mo at 1.81–1.95 Å
O ×4 at 0.1546 0.3162 0.2919; neighbours 1 P at 1.52 Å, 1 Mo at 2.02 Å
O ×4 at 0.3611 0.5104 0.5125; neighbours 1 P at 1.51 Å, 1 Mo at 2.09 Å
O ×4 at 0.3618 0.2263 0.0195; neighbours 1 P at 1.56 Å, 1 Zn at 1.97 Å, 1 Mo at 2.14 Å
Volume 174.3 Å³ per formula unit, formation energy -2.103 eV/atom

### Cs4ZrO4
Space group P2_1/c (No. 14), 36 atoms in the conventional cell
Cell: a = 7.129 Å, b = 19.723 Å, c = 7.106 Å, β = 112.89 °
Cs ×4 at 0.1534 0.0832 0.2247; neighbours 6 O at 2.91–4.02 Å
Cs ×4 at 0.3210 0.8116 0.8246; neighbours 6 O at 3.01–3.62 Å
Cs ×4 at 0.7988 0.7169 0.8213; neighbours 5 O at 2.87–3.39 Å
Cs ×4 at 0.2810 0.0155 0.7521; neighbours 5 O at 2.92–4.02 Å
Zr ×4 at 0.2460 0.6226 0.8027; neighbours 4 O at 1.98 Å
O ×4 at 0.9091 0.0952 0.5310; neighbours 1 Zr at 1.98 Å, 6 Cs at 2.92–4.02 Å
O ×4 at 0.5014 0.8332 0.4848; neighbours 1 Zr at 1.98 Å, 6 Cs at 2.96–4.02 Å
O ×4 at 0.2888 0.9522 0.1384; neighbours 1 Zr at 1.98 Å, 5 Cs at 2.91–3.62 Å
O ×4 at 0.0760 0.8093 0.1067; neighbours 1 Zr at 1.98 Å, 5 Cs at 2.87–3.13 Å
Volume 230.1 Å³ per formula unit, formation energy -2.266 eV/atom

### K2NaMgVOF5
Space group P1 (No. 1), 11 atoms in the conventional cell
Cell: a = 5.515 Å, b = 5.784 Å, c = 6.028 Å, α = 117.64 °, β = 93.40 °, γ = 103.79 °
K ×1 at 0.0978 0.8022 0.4036; neighbours 5 F at 2.57–2.77 Å, 1 O at 2.70 Å
K ×1 at 0.7266 0.3145 0.6402; neighbours 7 F at 2.61–3.23 Å, 2 O at 2.76–3.03 Å
Na ×1 at 0.5425 0.5306 0.2602; neighbours 1 O at 2.23 Å, 4 F at 2.26–2.36 Å
Mg ×1 at 0.5129 0.9429 0.9306; neighbours 1 O at 1.95 Å, 5 F at 1.95–2.11 Å
V ×1 at 0.0102 0.9943 0.9620; neighbours 1 O at 2.04 Å, 5 F at 2.08–2.16 Å
O ×1 at 0.7150 0.8479 0.6655; neighbours 1 Mg at 1.95 Å, 1 V at 2.04 Å, 1 Na at 2.23 Å, 3 K at 2.70–3.03 Å
F ×1 at 0.7222 0.8011 0.0978; neighbours 1 Mg at 2.03 Å, 1 V at 2.14 Å, 1 Na at 2.28 Å, 3 K at 2.69–3.23 Å
F ×1 at 0.8278 0.2947 0.1470; neighbours 1 V at 2.11 Å, 1 Mg at 2.11 Å, 1 Na at 2.26 Å, 3 K at 2.58–3.13 Å
F ×1 at 0.1727 0.6791 0.7906; neighbours 1 Mg at 1.95 Å, 1 V at 2.08 Å, 2 K at 2.61–2.77 Å
F ×1 at 0.3282 0.1810 0.8597; neighbours 1 Mg at 2.07 Å, 1 V at 2.11 Å, 1 Na at 2.30 Å, 2 K at 2.58–2.77 Å
F ×1 at 0.3441 0.1119 0.2428; neighbours 1 Mg at 2.07 Å, 1 V at 2.16 Å, 1 Na at 2.36 Å, 2 K at 2.57–2.68 Å
Volume 162.2 Å³ per formula unit, formation energy -2.851 eV/atom

---

# Crystal structures (±0.05 eV per atom)

### Cr3AsN
Space group I4/mcm (No. 140), 20 atoms in the conventional cell
Cell: a = 5.320 Å, c = 8.062 Å
Cr ×8; neighbours 2 N at 1.96 Å, 4 As at 2.42–3.15 Å
Cr ×4; neighbours 2 N at 2.02 Å, 4 As at 2.66 Å
As ×4; neighbours 12 Cr at 2.42–3.15 Å
N ×4; neighbours 6 Cr at 1.96–2.02 Å
Volume 57.0 Å³ per formula unit, formation energy -1.80 eV per formula unit

### Al2O3
Space group Pna2_1 (No. 33), 40 atoms in the conventional cell
Cell: a = 4.821 Å, b = 8.280 Å, c = 8.902 Å
Al ×4; neighbours 4 O at 1.73–1.78 Å
Al ×4; neighbours 6 O at 1.80–1.94 Å
Al ×4; neighbours 6 O at 1.80–2.18 Å
Al ×4; neighbours 6 O at 1.81–2.23 Å
O ×4; neighbours 4 Al at 1.76–1.96 Å
O ×4; neighbours 4 Al at 1.78–2.00 Å
O ×4; neighbours 5 Al at 1.90–2.23 Å
O ×4; neighbours 3 Al at 1.73–1.85 Å
O ×4; neighbours 3 Al at 1.80–1.83 Å
O ×4; neighbours 3 Al at 1.80–1.82 Å
Volume 44.4 Å³ per formula unit, formation energy -17.32 eV per formula unit

### Lu2ReC2
Space group Pnma (No. 62), 20 atoms in the conventional cell
Cell: a = 6.428 Å, b = 4.948 Å, c = 9.618 Å
Lu ×4; neighbours 5 C at 2.44–2.49 Å, 5 Re at 3.03–3.52 Å, 8 Lu at 3.40–3.56 Å
Lu ×4; neighbours 4 C at 2.43–2.55 Å, 5 Re at 3.08–3.51 Å, 8 Lu at 3.27–3.56 Å
Re ×4; neighbours 3 C at 1.93–2.03 Å, 10 Lu at 3.03–3.52 Å
C ×4; neighbours 2 Re at 1.95–2.03 Å, 4 Lu at 2.44–2.49 Å
C ×4; neighbours 1 Re at 1.93 Å, 5 Lu at 2.43–2.55 Å
Volume 76.5 Å³ per formula unit, formation energy -2.64 eV per formula unit

### NaBaNdSeO6
Space group F-43m (No. 216), 40 atoms in the conventional cell
Cell: a = 8.146 Å
Ba ×4; neighbours 12 O at 2.89 Å
Na ×4; neighbours 12 O at 2.89 Å
Nd ×4; neighbours 6 O at 2.28 Å
Se ×4; neighbours 6 O at 1.80 Å
O ×24; neighbours 1 Se at 1.80 Å, 1 Nd at 2.28 Å, 2 Na at 2.89 Å, 2 Ba at 2.89 Å
Volume 135.2 Å³ per formula unit, formation energy -22.66 eV per formula unit